Crystal structures (computed, machine-learned potential, ±1.2 kcal/mol per atom)

Rb3VS4
Space group Pnma (No. 62), 32 atoms in the conventional cell
Cell: a = 9.352 Å, b = 10.805 Å, c = 9.344 Å
Rb ×8; neighbours 7 S at 3.26–3.48 Å
Rb ×4; neighbours 9 S at 3.25–4.19 Å
V ×4; neighbours 4 S at 2.15–2.17 Å
S ×4; neighbours 1 V at 2.15 Å, 5 Rb at 3.25–3.28 Å
S ×4; neighbours 1 V at 2.17 Å, 6 Rb at 3.38–3.48 Å
S ×8; neighbours 1 V at 2.15 Å, 6 Rb at 3.33–4.19 Å
Volume 236.1 Å³ per formula unit, formation energy -243 kcal/mol

Li2Mn2F7
Space group P-1 (No. 2), 22 atoms in the conventional cell
Cell: a = 5.412 Å, b = 6.979 Å, c = 8.376 Å, α = 69.66 °, β = 74.28 °, γ = 82.51 °
Li ×2; neighbours 4 F at 1.82–1.90 Å
Li ×2; neighbours 4 F at 1.83–2.03 Å
Mn ×2; neighbours 6 F at 1.99–2.29 Å
Mn ×2; neighbours 6 F at 1.78–2.12 Å
F ×2; neighbours 2 Li at 1.82–1.91 Å, 1 Mn at 1.99 Å
F ×2; neighbours 1 Li at 1.88 Å, 2 Mn at 2.06–2.12 Å
F ×2; neighbours 3 Mn at 1.87–2.29 Å
F ×2; neighbours 1 Li at 1.89 Å, 2 Mn at 1.97–2.09 Å
F ×2; neighbours 2 Li at 1.83–1.90 Å, 1 Mn at 1.99 Å
F ×2; neighbours 1 Mn at 1.78 Å, 1 Li at 1.87 Å
F ×2; neighbours 2 Mn at 1.91–2.14 Å, 1 Li at 2.03 Å
Volume 142.6 Å³ per formula unit, formation energy -740 kcal/mol

CaSb2O4
Space group Pbcm (No. 57), 28 atoms in the conventional cell
Cell: a = 3.826 Å, b = 10.522 Å, c = 10.548 Å
Ca ×4; neighbours 7 O at 2.26–3.05 Å
Sb ×8; neighbours 4 O at 1.99–2.26 Å
O ×8; neighbours 2 Sb at 1.99–2.26 Å, 2 Ca at 2.41–2.67 Å
O ×4; neighbours 2 Sb at 2.01 Å, 2 Ca at 3.05 Å
O ×4; neighbours 2 Sb at 2.07 Å, 1 Ca at 2.26 Å
Volume 106.2 Å³ per formula unit, formation energy -304 kcal/mol

Nd6Fe13In
Space group I4/mcm (No. 140), 80 atoms in the conventional cell
Cell: a = 8.046 Å, c = 23.178 Å
Nd ×8; neighbours 12 Fe at 3.04–3.25 Å, 1 In at 3.32 Å, 5 Nd at 3.54–4.95 Å
Nd ×16; neighbours 4 Fe at 2.96–3.31 Å, 2 In at 3.35 Å, 10 Nd at 3.54–4.26 Å
In ×4; neighbours 10 Nd at 3.32–3.35 Å
Fe ×4; neighbours 12 Fe at 2.41–2.55 Å
Fe ×16; neighbours 11 Fe at 2.41–3.52 Å, 2 Nd at 3.04 Å
Fe ×16; neighbours 9 Fe at 2.45–2.75 Å, 3 Nd at 2.96–3.16 Å
Fe ×16; neighbours 7 Fe at 2.50–2.65 Å, 5 Nd at 3.11–3.31 Å
Volume 375.1 Å³ per formula unit, formation energy -27 kcal/mol
Same arrangement of atoms: Sm6Fe13Pb, Pr6Fe13Hg, Pr6Fe13Ga, Pr6Fe13Ag

MgTb5
Space group R32 (No. 155), 18 atoms in the conventional cell
Cell: a = 6.074 Å, c = 16.851 Å
Tb ×9; neighbours 2 Mg at 3.45 Å, 10 Tb at 3.46–3.58 Å
Tb ×6; neighbours 9 Tb at 3.46–3.51 Å, 3 Mg at 3.51 Å
Mg ×3; neighbours 12 Tb at 3.45–3.51 Å
Volume 179.5 Å³ per formula unit, formation energy 2 kcal/mol
Same arrangement of atoms: MgPd5, Sr5Mg, MgAg5, MgSn5

Na2Nd2Ti3O10
Space group I4/mmm (No. 139), 34 atoms in the conventional cell
Cell: a = 3.806 Å, c = 28.217 Å
Na ×4; neighbours 9 O at 2.27–2.95 Å
Nd ×4; neighbours 12 O at 2.48–2.84 Å
Ti ×4; neighbours 6 O at 1.74–2.23 Å
Ti ×2; neighbours 6 O at 1.90 Å
O ×8; neighbours 2 Ti at 1.95 Å, 2 Nd at 2.48 Å, 2 Na at 2.95 Å
O ×4; neighbours 1 Ti at 1.74 Å, 5 Na at 2.27–2.69 Å
O ×4; neighbours 2 Ti at 1.90 Å, 4 Nd at 2.84 Å
O ×4; neighbours 2 Ti at 1.90–2.23 Å, 4 Nd at 2.70 Å
Volume 204.4 Å³ per formula unit, formation energy -1283 kcal/mol
Same arrangement of atoms: Na2La2Ti3O10, Na2Gd2Ti3O10, Na2Ca2Ta3O10, Na2Eu2Ti3O10

Li3BN2
Space group I4_1/amd (No. 141), 48 atoms in the conventional cell
Cell: a = 6.564 Å, c = 10.230 Å
Li ×8; neighbours 2 N at 1.96 Å
Li ×16; neighbours 4 N at 2.07–2.15 Å
B ×8; neighbours 2 N at 1.34 Å
N ×16; neighbours 1 B at 1.34 Å, 5 Li at 1.96–2.15 Å
Volume 55.1 Å³ per formula unit, formation energy -127 kcal/mol
Same arrangement of atoms: Na3NiN2, Na3GaN2

BaIrP
Space group P2_13 (No. 198), 12 atoms in the conventional cell
Cell: a = 6.457 Å
Ba ×4; neighbours 7 Ir at 3.10–3.72 Å, 7 P at 3.15–3.69 Å, 6 Ba at 3.95 Å
P ×4; neighbours 3 Ir at 2.31 Å, 7 Ba at 3.15–3.69 Å
Ir ×4; neighbours 3 P at 2.31 Å, 7 Ba at 3.10–3.72 Å
Volume 67.3 Å³ per formula unit, formation energy -66 kcal/mol
Same arrangement of atoms: BaPtAs, LaRhSi, BaPtP, SrPtSi

* * *

Crystal structures (±0.07 eV per atom)

Li7MnN4
Space group P-43n (No. 218), 96 atoms in the conventional cell
Cell: a = 9.481 Å
Li ×6 at 0.0000 0.5000 0.5000
Li ×6 at 0.2500 0.0000 0.5000
Li ×8 at 0.2330 0.2330 0.2330
Li ×24 at 0.2508 0.2384 0.9828
Li ×12 at 0.2631 0.0000 0.0000
Mn ×2 at 0.5000 0.5000 0.5000
Mn ×6 at 0.5000 0.0000 0.7500
N ×8 at 0.6101 0.6101 0.6101
N ×24 at 0.3571 0.3829 0.1077
Volume 106.5 Å³ per formula unit, formation energy -6.91 eV per formula unit

---

AlCrO3
Space group Cmcm (No. 63), 60 atoms in the conventional cell
Cell: a = 9.135 Å, b = 5.283 Å, c = 11.673 Å
Al ×4 at 0.5000 0.0000 0.5000
Al ×8 at 0.8324 0.0000 0.0000
Cr ×4 at 0.5000 0.7061 0.7500
Cr ×8 at 0.6865 0.8532 0.2500
O ×4 at 0.5000 0.9549 0.2500
O ×8 at 0.8565 0.9770 0.7500
O ×16 at 0.3268 0.8401 0.0799
O ×8 at 0.5000 0.3220 0.0758
Volume 46.9 Å³ per formula unit, formation energy -12.97 eV per formula unit

---

PuAu3
Space group Cmcm (No. 63), 16 atoms in the conventional cell
Cell: a = 6.268 Å, b = 10.930 Å, c = 4.736 Å
Pu ×4 at 0.5000 0.6686 0.2500
Au ×8 at 0.7656 0.5773 0.7500
Au ×4 at 0.5000 0.8465 0.7500
Volume 81.1 Å³ per formula unit, formation energy -1.64 eV per formula unit

---

ClOF3
Space group P-1 (No. 2), 20 atoms in the conventional cell
Cell: a = 4.826 Å, b = 7.757 Å, c = 7.784 Å, α = 77.08 °, β = 89.50 °, γ = 89.99 °
Cl ×2 at 0.5158 0.2594 0.7173
Cl ×2 at 0.0102 0.8168 0.8368
O ×2 at 0.6471 0.2360 0.5637
O ×2 at 0.1596 0.6616 0.8424
F ×2 at 0.7739 0.1364 0.8653
F ×2 at 0.6431 0.4312 0.7692
F ×2 at 0.7530 0.0394 0.2973
F ×2 at 0.7231 0.7174 0.9571
F ×2 at 0.2519 0.3892 0.6213
F ×2 at 0.1849 0.1514 0.3326
Volume 71.0 Å³ per formula unit, formation energy -2.02 eV per formula unit

---

ZnCu2GeSe4
Space group I-42m (No. 121), 16 atoms in the conventional cell
Cell: a = 5.545 Å, c = 11.187 Å
Zn ×2 at 0.0000 0.0000 0.5000
Cu ×4 at 0.0000 0.5000 0.7500
Ge ×2 at 0.5000 0.5000 0.5000
Se ×8 at 0.7429 0.2571 0.6272
Volume 172.0 Å³ per formula unit, formation energy -4.03 eV per formula unit

---

MgCu2Te2O8
Space group P1 (No. 1), 13 atoms in the conventional cell
Cell: a = 5.495 Å, b = 6.033 Å, c = 6.309 Å, α = 116.85 °, β = 96.15 °, γ = 110.98 °
Mg ×1 at 0.9749 0.5056 0.0192
Cu ×1 at 0.0167 0.4658 0.4900
Cu ×1 at 0.5512 0.5353 0.5080
Te ×1 at 0.4856 0.9800 0.0029
Te ×1 at 0.4609 0.0302 0.5313
O ×1 at 0.7042 0.3942 0.2261
O ×1 at 0.7097 0.9710 0.2454
O ×1 at 0.1925 0.9074 0.1250
O ×1 at 0.7766 0.4453 0.6899
O ×1 at 0.2809 0.5965 0.3350
O ×1 at 0.2689 0.0327 0.7863
O ×1 at 0.7322 0.0484 0.7889
O ×1 at 0.3457 0.5877 0.7519
Volume 164.9 Å³ per formula unit, formation energy -15.00 eV per formula unit

---

TbGdO3
Space group Pnma (No. 62), 20 atoms in the conventional cell
Cell: a = 5.967 Å, b = 8.468 Å, c = 5.711 Å
Tb ×4 at 0.0000 0.0000 0.0000
Gd ×4 at 0.0532 0.2500 0.4801
O ×4 at 0.0825 0.7500 0.1511
O ×8 at 0.1897 0.5807 0.6864
Volume 72.1 Å³ per formula unit, formation energy -18.74 eV per formula unit

---

TiH12N4F8
Space group Pccn (No. 56), 100 atoms in the conventional cell
Cell: a = 5.453 Å, b = 13.445 Å, c = 10.852 Å
Ti ×4 at 0.7500 0.7500 0.3749
H ×8 at 0.5114 0.5605 0.1071
H ×8 at 0.2843 0.5602 0.9999
H ×8 at 0.3964 0.6685 0.0556
H ×8 at 0.2342 0.5596 0.2535
H ×8 at 0.0110 0.5577 0.1441
H ×8 at 0.1208 0.6669 0.1975
N ×8 at 0.3514 0.5963 0.0787
N ×8 at 0.1697 0.5953 0.1742
F ×8 at 0.7739 0.5009 0.1212
F ×8 at 0.5142 0.7257 0.2534
F ×8 at 0.5149 0.7245 0.4966
F ×8 at 0.8388 0.6168 0.3742
Volume 198.9 Å³ per formula unit, formation energy -34.99 eV per formula unit